Relaxed crystal structures (calculated, ±1.2 kcal/mol per atom)

Co3Sn2
Space group P-6m2 (No. 187), 5 atoms in the conventional cell
Cell: a = 4.212 Å, c = 5.031 Å
Co ×2 at 0.0000 0.0000 0.7459
Co ×1 at 0.6667 0.3333 0.0000
Sn ×1 at 0.6667 0.3333 0.5000
Sn ×1 at 0.3333 0.6667 0.0000
Volume 77.3 Å³ per formula unit, formation energy 0 kcal/mol

GeS2F12
Space group Pnnm (No. 58), 30 atoms in the conventional cell
Cell: a = 7.398 Å, b = 9.506 Å, c = 6.148 Å
Ge ×2 at 0.0000 0.5000 0.0000
S ×4 at 0.0724 0.7402 0.5000
F ×8 at 0.8643 0.4191 0.2058
F ×8 at 0.4657 0.3432 0.8162
F ×4 at 0.1450 0.3490 0.0000
F ×4 at 0.1138 0.3277 0.5000
Volume 216.2 Å³ per formula unit, formation energy −703 kcal/mol

NdIrSi
Space group P2_13 (No. 198), 12 atoms in the conventional cell
Cell: a = 6.279 Å
Nd ×4 at 0.3773 0.8773 0.6227
Si ×4 at 0.6643 0.1643 0.3357
Ir ×4 at 0.0673 0.5673 0.9327
Volume 61.9 Å³ per formula unit, formation energy −65 kcal/mol

K5Ni2YN12O24
Space group Pn-3 (No. 201), 88 atoms in the conventional cell, origin choice 2
Cell: a = 10.333 Å
K ×4 at 0.0000 0.0000 0.5000
K ×6 at 0.7500 0.2500 0.2500
Y ×2 at 0.7500 0.7500 0.7500
Ni ×4 at 0.5000 0.5000 0.0000
N ×24 at 0.0376 0.9738 0.1945
O ×24 at 0.1148 0.7509 0.4797
O ×24 at 0.7578 0.6242 0.9693
Volume 551.6 Å³ per formula unit, formation energy −827 kcal/mol

ZrTi2O6
Space group P1 (No. 1), 36 atoms in the conventional cell
Cell: a = 4.696 Å, b = 5.515 Å, c = 14.962 Å, α = 90.00 °, β = 88.79 °, γ = 89.94 °
Zr ×1 at 0.0164 0.1798 0.0790
Zr ×1 at 0.0051 0.2016 0.7503
Zr ×1 at 0.9860 0.7995 0.5842
Zr ×1 at 0.5010 0.3147 0.2535
Ti ×1 at 0.9863 0.1839 0.4201
Ti ×1 at 0.9934 0.8229 0.2511
Ti ×1 at 0.0145 0.8085 0.9142
Ti ×1 at 0.4869 0.3263 0.5805
Ti ×1 at 0.5084 0.6785 0.0823
Ti ×1 at 0.5190 0.3195 0.9177
Ti ×1 at 0.4820 0.6885 0.4143
Ti ×1 at 0.5049 0.6740 0.7519
O ×1 at 0.1924 0.1135 0.3117
O ×1 at 0.2325 0.1071 0.6350
O ×1 at 0.2538 0.8840 0.1436
O ×1 at 0.2554 0.1028 0.9659
O ×1 at 0.2088 0.8913 0.4681
O ×1 at 0.2373 0.8788 0.8060
O ×1 at 0.2604 0.6224 0.3081
O ×1 at 0.2329 0.3944 0.4777
O ×1 at 0.3145 0.3879 0.8121
O ×1 at 0.2655 0.5938 0.6520
O ×1 at 0.2788 0.6154 0.9742
O ×1 at 0.2947 0.4005 0.1384
O ×1 at 0.7213 0.3936 0.0232
O ×1 at 0.7480 0.6165 0.1914
O ×1 at 0.7270 0.4065 0.6811
O ×1 at 0.7187 0.3928 0.3679
O ×1 at 0.6735 0.6188 0.5224
O ×1 at 0.7626 0.6031 0.8545
O ×1 at 0.7895 0.0980 0.1930
O ×1 at 0.7869 0.8711 0.0240
O ×1 at 0.7517 0.1179 0.5268
O ×1 at 0.7454 0.8885 0.3578
O ×1 at 0.7587 0.8959 0.6991
O ×1 at 0.7859 0.1075 0.8673
Volume 96.9 Å³ per formula unit, formation energy −710 kcal/mol

NaCdIn4P6O24
Space group P-1 (No. 2), 72 atoms in the conventional cell
Cell: a = 6.639 Å, b = 9.025 Å, c = 16.834 Å, α = 79.35 °, β = 84.59 °, γ = 73.74 °
Na ×1 at 0.5000 0.5000 0.0000
Na ×1 at 0.0000 0.5000 0.0000
Cd ×2 at 0.8710 0.2754 0.3972
In ×2 at 0.1944 0.9486 0.9325
In ×2 at 0.1580 0.3831 0.2214
In ×2 at 0.6957 0.9428 0.4342
In ×2 at 0.6518 0.3480 0.7135
P ×2 at 0.3030 0.6639 0.8065
P ×2 at 0.1558 0.7152 0.1062
P ×2 at 0.2951 0.1257 0.0802
P ×2 at 0.8268 0.6711 0.3131
P ×2 at 0.6382 0.6986 0.6005
P ×2 at 0.7963 0.1145 0.5818
O ×2 at 0.4911 0.9862 0.9165
O ×2 at 0.5246 0.5964 0.7758
O ×2 at 0.3129 0.7264 0.1634
O ×2 at 0.2693 0.8191 0.8352
O ×2 at 0.2442 0.7432 0.0178
O ×2 at 0.9854 0.0081 0.4121
O ×2 at 0.2577 0.5692 0.8923
O ×2 at 0.2977 0.2907 0.0285
O ×2 at 0.1331 0.5451 0.1159
O ×2 at 0.0484 0.6028 0.2791
O ×2 at 0.2107 0.1929 0.1570
O ×2 at 0.7994 0.7183 0.6576
O ×2 at 0.1429 0.6629 0.7480
O ×2 at 0.9389 0.8252 0.1195
O ×2 at 0.7984 0.8297 0.3335
O ×2 at 0.1397 0.0582 0.0476
O ×2 at 0.7287 0.7325 0.5149
O ×2 at 0.7667 0.5518 0.3858
O ×2 at 0.8173 0.2606 0.5258
O ×2 at 0.6082 0.5347 0.6189
O ×2 at 0.7109 0.1477 0.6661
O ×2 at 0.6674 0.6528 0.2586
O ×2 at 0.4209 0.8139 0.6160
O ×2 at 0.6436 0.0371 0.5497
Volume 475.3 Å³ per formula unit, formation energy −1754 kcal/mol

Nd2AgGa
Space group Fm-3m (No. 225), 16 atoms in the conventional cell
Cell: a = 7.351 Å
Nd ×8 at 0.2500 0.7500 0.7500
Ga ×4 at 0.0000 0.0000 0.5000
Ag ×4 at 0.5000 0.0000 0.5000
Volume 99.3 Å³ per formula unit, formation energy −41 kcal/mol

NaSmF4
Space group P1 (No. 1), 18 atoms in the conventional cell
Cell: a = 6.021 Å, b = 7.013 Å, c = 7.023 Å, α = 62.46 °, β = 64.69 °, γ = 64.69 °
Na ×1 at 0.6656 0.4802 0.1701
Na ×1 at 0.6639 0.0028 0.6824
Na ×1 at 0.3294 0.4297 0.9061
Sm ×1 at 0.0030 0.9995 0.9975
Sm ×1 at 0.9974 0.4990 0.5039
Sm ×1 at 0.3360 0.9222 0.4078
F ×1 at 0.3667 0.0078 0.0323
F ×1 at 0.3639 0.5442 0.5006
F ×1 at 0.5953 0.1652 0.1973
F ×1 at 0.5916 0.7093 0.6568
F ×1 at 0.0389 0.2785 0.3162
F ×1 at 0.0484 0.8207 0.7688
F ×1 at 0.2553 0.6262 0.1301
F ×1 at 0.2768 0.1308 0.6244
F ×1 at 0.9803 0.3812 0.8824
F ×1 at 0.9767 0.8869 0.3830
F ×1 at 0.7554 0.7350 0.2318
F ×1 at 0.7553 0.2437 0.7455
Volume 75.9 Å³ per formula unit, formation energy −545 kcal/mol